## Relaxed crystal structures (computed, machine-learned potential, ±0.9 kcal/mol per atom)

### ThGeI6
Space group P-31c (No. 163), 16 atoms in the conventional cell
Cell: a = 7.347 Å, c = 13.625 Å
Th ×2 at 0.0000 0.0000 0.5000; neighbours 6 I at 3.05 Å
Ge ×2 at 0.6667 0.3333 0.7500; neighbours 6 I at 2.98 Å
I ×12 at 0.6537 0.9913 0.6269; neighbours 1 Ge at 2.98 Å, 1 Th at 3.05 Å
Volume 318.5 Å³ per formula unit, formation energy -169 kcal/mol
Same arrangement of atoms: UGeI6, CaUI6, SnUI6, PbUI6

### Li13MgNi12O26
Space group P-1 (No. 2), 52 atoms in the conventional cell
Cell: a = 7.521 Å, b = 7.670 Å, c = 7.945 Å, α = 75.63 °, β = 75.91 °, γ = 89.21 °
Li ×2 at 0.9184 0.6168 0.1147; neighbours 6 O at 2.07–2.13 Å
Li ×2 at 0.8476 0.2257 0.7292; neighbours 6 O at 2.08–2.14 Å
Li ×2 at 0.6151 0.0758 0.5769; neighbours 6 O at 2.07–2.11 Å
Li ×2 at 0.7717 0.8478 0.3441; neighbours 6 O at 2.08–2.12 Å
Li ×2 at 0.6933 0.4567 0.9620; neighbours 6 O at 2.06–2.16 Å
Li ×2 at 0.4578 0.3051 0.8106; neighbours 6 O at 1.95–2.13 Å
Li ×1 at 0.0000 0.0000 0.5000; neighbours 6 O at 1.98–2.13 Å
Mg ×1 at 0.0000 0.0000 0.0000; neighbours 6 O at 2.00–2.10 Å
Ni ×2 at 0.8486 0.2285 0.2314; neighbours 6 O at 1.88–2.10 Å
Ni ×2 at 0.9223 0.6148 0.6157; neighbours 6 O at 1.88–2.10 Å
Ni ×2 at 0.6168 0.0738 0.0778; neighbours 6 O at 1.88–2.10 Å
Ni ×2 at 0.7674 0.8447 0.8457; neighbours 6 O at 1.88–2.10 Å
Ni ×2 at 0.6926 0.4621 0.4611; neighbours 6 O at 1.88–2.09 Å
Ni ×2 at 0.4634 0.3078 0.3078; neighbours 6 O at 1.88–2.10 Å
O ×2 at 0.9868 0.9882 0.7542; neighbours 2 Ni at 1.88–2.06 Å, 3 Li at 1.98–2.09 Å, 1 Mg at 2.00 Å
O ×2 at 0.8564 0.2424 0.4623; neighbours 3 Ni at 1.88–2.07 Å, 3 Li at 2.08–2.13 Å
O ×2 at 0.9125 0.6078 0.3824; neighbours 3 Ni at 1.89–2.10 Å, 3 Li at 2.10 Å
O ×2 at 0.9322 0.6217 0.8485; neighbours 3 Ni at 1.88–2.10 Å, 3 Li at 2.08–2.13 Å
O ×2 at 0.8341 0.2219 0.9994; neighbours 2 Ni at 1.88 Å, 3 Li at 2.07–2.12 Å, 1 Mg at 2.10 Å
O ×2 at 0.6831 0.4516 0.2290; neighbours 3 Ni at 1.88–2.10 Å, 3 Li at 2.07–2.13 Å
O ×2 at 0.7668 0.8469 0.0819; neighbours 2 Ni at 1.88–2.06 Å, 3 Li at 1.95–2.09 Å, 1 Mg at 2.00 Å
O ×2 at 0.6265 0.0842 0.3117; neighbours 3 Ni at 1.90–2.09 Å, 3 Li at 2.07–2.10 Å
O ×2 at 0.7027 0.4695 0.6940; neighbours 3 Ni at 1.88–2.10 Å, 3 Li at 2.09–2.14 Å
O ×2 at 0.7557 0.8351 0.6125; neighbours 3 Ni at 1.88–2.09 Å, 3 Li at 2.08–2.12 Å
O ×2 at 0.6047 0.0668 0.8431; neighbours 3 Ni at 1.88–2.08 Å, 3 Li at 2.08–2.12 Å
O ×2 at 0.4735 0.3169 0.5405; neighbours 3 Ni at 1.88–2.09 Å, 3 Li at 2.10–2.12 Å
O ×2 at 0.5456 0.7005 0.9243; neighbours 3 Ni at 1.88–2.10 Å, 3 Li at 2.06–2.16 Å
Volume 430.1 Å³ per formula unit, formation energy -1939 kcal/mol

* * *

## Relaxed crystal structures (±0.05 eV/atom)

NaMg14CoO16
Space group Pmmm (No. 47), 32 atoms in the conventional cell
Cell: a = 4.200 Å, b = 8.369 Å, c = 8.379 Å
Na ×1 at 0.5000 0.0000 0.5000; neighbours 6 O at 2.10–2.29 Å
Mg ×1 at 0.5000 0.5000 0.0000; neighbours 6 O at 2.03–2.20 Å
Mg ×1 at 0.5000 0.0000 0.0000; neighbours 6 O at 1.99–2.15 Å
Mg ×2 at 0.0000 0.2445 0.5000; neighbours 6 O at 2.05–2.14 Å
Mg ×2 at 0.0000 0.2483 0.0000; neighbours 6 O at 2.08–2.11 Å
Mg ×2 at 0.0000 0.5000 0.2518; neighbours 6 O at 2.08–2.11 Å
Mg ×2 at 0.0000 0.0000 0.2529; neighbours 6 O at 2.07–2.12 Å
Mg ×4 at 0.5000 0.2458 0.2505; neighbours 6 O at 2.06–2.13 Å
Co ×1 at 0.5000 0.5000 0.5000; neighbours 6 O at 1.89–2.10 Å
O ×2 at 0.5000 0.5000 0.2629; neighbours 1 Co at 1.99 Å, 5 Mg at 2.10–2.20 Å
O ×2 at 0.5000 0.0000 0.2372; neighbours 5 Mg at 1.99–2.10 Å, 1 Na at 2.20 Å
O ×4 at 0.0000 0.2520 0.2508; neighbours 6 Mg at 2.08–2.11 Å
O ×1 at 0.0000 0.5000 0.5000; neighbours 4 Mg at 2.08–2.14 Å, 2 Co at 2.10 Å
O ×1 at 0.0000 0.0000 0.5000; neighbours 4 Mg at 2.05–2.07 Å, 2 Na at 2.10 Å
O ×1 at 0.0000 0.5000 0.0000; neighbours 6 Mg at 2.10 Å
O ×1 at 0.0000 0.0000 0.0000; neighbours 6 Mg at 2.08–2.12 Å
O ×2 at 0.5000 0.2737 0.5000; neighbours 1 Co at 1.89 Å, 4 Mg at 2.10 Å, 1 Na at 2.29 Å
O ×2 at 0.5000 0.2569 0.0000; neighbours 6 Mg at 2.03–2.15 Å
Volume 294.5 Å³ per formula unit, formation energy -2.893 eV/atom

MoO2
Space group I4/m (No. 87), 24 atoms in the conventional cell
Cell: a = 10.316 Å, c = 3.147 Å
Mo ×8 at 0.1672 0.3509 0.0000; neighbours 6 O at 1.96–2.05 Å
O ×8 at 0.9589 0.6600 0.5000; neighbours 3 Mo at 1.96–2.05 Å
O ×8 at 0.2921 0.3413 0.5000; neighbours 3 Mo at 2.03 Å
Volume 41.9 Å³ per formula unit, formation energy -1.704 eV/atom

Li2Ta3N5
Space group C2/m (No. 12), 40 atoms in the conventional cell
Cell: a = 9.782 Å, b = 4.190 Å, c = 9.615 Å, β = 90.99 °
Li ×4 at 0.3516 0.0000 0.9530; neighbours 6 N at 2.09–2.38 Å
Li ×4 at 0.0437 0.5000 0.3464; neighbours 6 N at 2.10–2.23 Å
Ta ×4 at 0.4457 0.5000 0.1441; neighbours 6 N at 2.06–2.18 Å
Ta ×4 at 0.2377 0.0000 0.2460; neighbours 6 N at 2.08–2.22 Å
Ta ×4 at 0.3573 0.5000 0.4526; neighbours 6 N at 2.10–2.21 Å
N ×4 at 0.4318 0.0000 0.1561; neighbours 3 Li at 2.09–2.38 Å, 3 Ta at 2.10 Å
N ×4 at 0.1384 0.0000 0.0534; neighbours 3 Ta at 2.06–2.09 Å, 3 Li at 2.10–2.31 Å
N ×4 at 0.4535 0.5000 0.6542; neighbours 2 Li at 2.10 Å, 4 Ta at 2.12–2.16 Å
N ×4 at 0.1533 0.5000 0.5490; neighbours 4 Ta at 2.10–2.22 Å, 2 Li at 2.19–2.21 Å
N ×4 at 0.2505 0.0000 0.7509; neighbours 4 Ta at 2.10–2.21 Å, 2 Li at 2.16–2.23 Å
Volume 98.5 Å³ per formula unit, formation energy -1.176 eV/atom